# Na3AuT6, T = F, Cl and Br, space group Fm-3m (No. 225) (computed, ±0.03 eV/atom)

Na3AuF6: a 8.411 Å; volume per formula unit 148.8 Å³; T–Au distance 2.07 Å; formation energy from the elements -2.002 eV/atom. Na3AuCl6: a 10.115 Å; volume per formula unit 258.8 Å³; T–Au distance 2.44 Å; formation energy from the elements -1.123 eV/atom. Na3AuBr6: a 10.679 Å; volume per formula unit 304.4 Å³; T–Au distance 2.58 Å; formation energy from the elements -0.847 eV/atom.